Crystal structure (computed, ±0.6 kJ/mol per atom)

Pm
Space group Fm-3m (No. 225), 4 atoms in the conventional cell
Cell: a = 5.050 Å
Pm ×4 at 0.0000 0.0000 0.0000; neighbours 12 Pm at 3.57 Å
Volume 32.2 Å³ per formula unit, formation energy 1 kJ/mol
Same arrangement of atoms: Co, Ho, Ca, Sn

Crystal structures (±0.07 eV per atom)

Pm
Space group P6_3/mmc (No. 194), 4 atoms in the conventional cell
Cell: a = 3.578 Å, c = 11.601 Å
Pm ×2 at 0.0000 0.0000 0.0000
Pm ×2 at 0.3333 0.6667 0.2500
Volume 32.2 Å³ per formula unit, formation energy 0.00 eV per formula unit

Pm
Space group R-3m (No. 166), 9 atoms in the conventional cell
Cell: a = 3.587 Å, c = 26.087 Å
Pm ×3 at 0.6667 0.3333 0.3333
Pm ×6 at 0.6667 0.3333 0.1113
Volume 32.3 Å³ per formula unit, formation energy 0.00 eV per formula unit

Pm3Pr
Space group P6_3/mmc (No. 194), 8 atoms in the conventional cell
Cell: a = 7.232 Å, c = 5.834 Å
Pm ×6 at 0.3322 0.1661 0.7500
Pr ×2 at 0.6667 0.3333 0.2500
Volume 132.1 Å³ per formula unit, formation energy 0.08 eV per formula unit

Pm2RuPt
Space group Fm-3m (No. 225), 16 atoms in the conventional cell
Cell: a = 6.961 Å
Pm ×8 at 0.2500 0.7500 0.2500
Ru ×4 at 0.5000 0.5000 0.5000
Pt ×4 at 0.5000 0.0000 0.5000
Volume 84.3 Å³ per formula unit, formation energy -2.46 eV per formula unit

PmPt2Sn
Space group Fm-3m (No. 225), 16 atoms in the conventional cell
Cell: a = 6.800 Å
Pm ×4 at 0.0000 0.0000 0.5000
Sn ×4 at 0.5000 0.0000 0.5000
Pt ×8 at 0.7500 0.7500 0.2500
Volume 78.6 Å³ per formula unit, formation energy -3.35 eV per formula unit

SrPmPt2
Space group Fm-3m (No. 225), 16 atoms in the conventional cell
Cell: a = 7.131 Å
Sr ×4 at 0.0000 0.0000 0.5000
Pm ×4 at 0.0000 0.0000 0.0000
Pt ×8 at 0.2500 0.2500 0.7500
Volume 90.7 Å³ per formula unit, formation energy -3.26 eV per formula unit

PmPu3
Space group I4/mmm (No. 139), 8 atoms in the conventional cell
Cell: a = 4.796 Å, c = 9.609 Å
Pm ×2 at 0.0000 0.0000 0.0000
Pu ×4 at 0.0000 0.5000 0.2500
Pu ×2 at 0.5000 0.5000 0.0000
Volume 110.5 Å³ per formula unit, formation energy 0.13 eV per formula unit

PmPu3
Space group P6_3/mmc (No. 194), 8 atoms in the conventional cell
Cell: a = 6.844 Å, c = 5.535 Å
Pm ×2 at 0.6667 0.3333 0.2500
Pu ×6 at 0.3263 0.1632 0.7500
Volume 112.3 Å³ per formula unit, formation energy 0.19 eV per formula unit